Ti2VSe4 polymorphs (calculated, machine-learned potential, ±1.1 kcal/mol)

A) C2/m, 134.1 Å³ per formula unit, energy above the lowest 0.0 kcal/mol; a = 13.436 Å, b = 3.543 Å, c = 6.312 Å, β = 116.9 °
   Ti (0.254, 0.000, 0.787): 6 Se at 2.53–2.67 Å
   V (0.500, 0.500, 0.500): 6 Se at 2.54–2.58 Å
   Se (0.112, 0.000, 0.949): 3 Ti at 2.53 Å, 1 V at 2.54 Å
   Se (0.368, 0.000, 0.533): 2 V at 2.58 Å, 3 Ti at 2.63–2.67 Å

B) Cm, 132.8 Å³ per formula unit, energy above the lowest 4.4 kcal/mol; a = 13.328 Å, b = 3.531 Å, c = 6.354 Å, β = 117.3 °
   Ti (0.000, 0.000, 1.000): 6 Se at 2.54–2.61 Å
   Ti (0.247, 0.500, 0.702): 6 Se at 2.51–2.72 Å
   V (0.253, 0.000, 0.297): 6 Se at 2.51–2.69 Å
   Se (0.389, 0.500, 0.547): 2 Ti at 2.51–2.56 Å, 2 V at 2.51 Å
   Se (0.109, 0.000, 0.449): 1 V at 2.51 Å, 3 Ti at 2.52–2.54 Å
   Se (0.136, 0.500, 0.970): 3 Ti at 2.59–2.72 Å, 2 V at 2.63 Å
   Se (0.364, 0.000, 0.034): 4 Ti at 2.61–2.64 Å, 1 V at 2.69 Å


Median bond lengths in relaxed crystals

| bond | neighbours | average length, median (Å) | average length, middle 80% (Å) | crystals | example |
| --- | --- | --- | --- | --- | --- |
| Ti(IV)–Se | 6 | 2.57 | 2.55–2.58 | 5 | TiSe2 |


Solid-state reactions, energies at 0 K

TiSe2 + HfSe2 → HfTiSe4   2 ± 4 kcal/mol
CuF2 + AuF3 → CuAuF5   -4 ± 1.2 kcal/mol


Median bond lengths in relaxed crystals

bond: Ti–Se, Zr–Se, Hf–Se
neighbours: 4, 4, 4
average length, median (Å): 2.39, 2.46, 2.64
average length, middle 80% (Å): 2.35–2.63, 2.46–2.74, 2.44–3.03
crystals: 10, 5, 4
example: Ti8Se3, RbCu3ZrSe4, RbCu3HfSe4


Isostructural MCu3TiSe4, M = Na, K, Rb and Cs, P-43m (No. 215) (±3 kJ/mol per atom)

- NaCu3TiSe4: a 5.847 Å, M–Se distance 2.69 Å, energy of formation -706 kJ/mol
- KCu3TiSe4: a 6.048 Å, M–Se distance 2.89 Å, energy of formation -671 kJ/mol
- RbCu3TiSe4: a 6.142 Å, M–Se distance 2.98 Å, energy of formation -639 kJ/mol
- CsCu3TiSe4: a 6.263 Å, M–Se distance 3.09 Å, energy of formation -601 kJ/mol


Median bond lengths in relaxed crystals

bond   neighbours  average length, median (Å)  average length, middle 80% (Å)  crystals  example
Ti–Se  4           2.39                        2.35–2.63                       10        RbCu3TiSe4
Ti–Se  5           2.64                        2.55–2.77                       6         Ti2Se
Ti–Se  6           2.58                        2.55–2.60                       51        BaTiSe3
Ti–Se  7           2.63                        2.57–2.65                       6         Tl5AgTi6Se27